## Crystal structures (calculated, ±3 kJ/mol per atom)

MgW2O4
Space group P1 (No. 1), 28 atoms in the conventional cell
Cell: a = 4.955 Å, b = 5.610 Å, c = 11.253 Å, α = 76.51 °, β = 89.73 °, γ = 89.99 °
Mg ×1 at 0.4150 0.9066 0.4970
Mg ×1 at 0.5839 0.4066 0.9971
Mg ×1 at 0.0762 0.9850 0.9982
Mg ×1 at 0.9248 0.4725 0.4984
W ×1 at 0.9353 0.5260 0.7567
W ×1 at 0.0808 0.4953 0.2484
W ×1 at 0.9191 0.9934 0.7489
W ×1 at 0.0645 0.0270 0.2571
W ×1 at 0.4869 0.7416 0.7506
W ×1 at 0.5131 0.2430 0.2507
W ×1 at 0.4942 0.2756 0.7443
W ×1 at 0.5061 0.7770 0.2442
O ×1 at 0.2896 0.4473 0.8674
O ×1 at 0.3952 0.5637 0.1212
O ×1 at 0.6080 0.0627 0.6209
O ×1 at 0.7081 0.9494 0.3670
O ×1 at 0.6489 0.5818 0.6110
O ×1 at 0.7157 0.4645 0.3477
O ×1 at 0.2824 0.9632 0.8479
O ×1 at 0.3538 0.0838 0.1111
O ×1 at 0.1432 0.8054 0.6369
O ×1 at 0.2165 0.1984 0.3894
O ×1 at 0.8002 0.2024 0.8817
O ×1 at 0.8823 0.8122 0.1494
O ×1 at 0.7798 0.6967 0.8888
O ×1 at 0.8588 0.3058 0.1365
O ×1 at 0.1202 0.3101 0.6497
O ×1 at 0.1972 0.7029 0.3817
Volume 76.0 Å³ per formula unit, formation energy -1368 kJ/mol

MgY4W4O20
Space group P1 (No. 1), 29 atoms in the conventional cell
Cell: a = 5.224 Å, b = 6.423 Å, c = 12.513 Å, α = 91.30 °, β = 90.18 °, γ = 109.58 °
Y ×1 at 0.1379 0.7910 0.4506
Y ×1 at 0.8306 0.2153 0.5560
Y ×1 at 0.3531 0.7123 0.9514
Y ×1 at 0.6599 0.2948 0.0604
Mg ×1 at 0.7093 0.4511 0.8007
W ×1 at 0.9554 0.8582 0.1408
W ×1 at 0.0473 0.1489 0.8661
W ×1 at 0.5284 0.7007 0.6400
W ×1 at 0.4657 0.3586 0.3601
O ×1 at 0.0821 0.5581 0.0978
O ×1 at 0.9574 0.4453 0.9162
O ×1 at 0.4344 0.9484 0.6173
O ×1 at 0.5272 0.0649 0.4097
O ×1 at 0.8389 0.8506 0.5641
O ×1 at 0.1685 0.1703 0.4338
O ×1 at 0.6579 0.6610 0.0717
O ×1 at 0.3953 0.3385 0.9090
O ×1 at 0.2592 0.9821 0.0583
O ×1 at 0.7458 0.0315 0.9472
O ×1 at 0.2155 0.5345 0.5733
O ×1 at 0.7967 0.4655 0.4263
O ×1 at 0.0131 0.7909 0.2717
O ×1 at 0.9464 0.2079 0.7384
O ×1 at 0.5427 0.7040 0.7861
O ×1 at 0.4791 0.3008 0.2229
O ×1 at 0.1373 0.9101 0.8436
O ×1 at 0.8468 0.0865 0.1613
O ×1 at 0.3755 0.5985 0.3641
O ×1 at 0.6549 0.4498 0.6464
Volume 395.5 Å³ per formula unit, formation energy -7787 kJ/mol

MgZn2W2O8
Space group P1 (No. 1), 13 atoms in the conventional cell
Cell: a = 4.961 Å, b = 5.185 Å, c = 6.107 Å, α = 90.96 °, β = 90.73 °, γ = 105.26 °
Mg ×1 at 0.2793 0.9906 0.5859
Zn ×1 at 0.2965 0.4986 0.8420
Zn ×1 at 0.6222 0.5918 0.3569
W ×1 at 0.2114 0.9898 0.1192
W ×1 at 0.7893 0.0004 0.8635
O ×1 at 0.0142 0.2628 0.0875
O ×1 at 0.5215 0.7788 0.0855
O ×1 at 0.0375 0.7545 0.8568
O ×1 at 0.4721 0.1835 0.8710
O ×1 at 0.4520 0.2169 0.3354
O ×1 at 0.0310 0.7773 0.3311
O ×1 at 0.5318 0.7532 0.6335
O ×1 at 0.9911 0.2018 0.6566
Volume 151.5 Å³ per formula unit, formation energy -2638 kJ/mol

Mg3YO4
Space group Pm-3m (No. 221), 8 atoms in the conventional cell
Cell: a = 4.500 Å
Y ×1 at 0.5000 0.5000 0.5000
Mg ×3 at 0.5000 0.0000 0.0000
O ×3 at 0.0000 0.5000 0.5000
O ×1 at 0.0000 0.0000 0.0000
Volume 91.1 Å³ per formula unit, formation energy -2144 kJ/mol
Same arrangement of atoms: Mg3WO4, TaV3N4, BaCa3O4, Sr3CaO4

Mg6ZnYO8
Space group P4/mmm (No. 123), 16 atoms in the conventional cell
Cell: a = 4.376 Å, c = 8.848 Å
Y ×1 at 0.0000 0.0000 0.0000
Mg ×1 at 0.5000 0.5000 0.0000
Mg ×1 at 0.5000 0.5000 0.5000
Mg ×4 at 0.0000 0.5000 0.2678
Zn ×1 at 0.0000 0.0000 0.5000
O ×2 at 0.0000 0.0000 0.2510
O ×2 at 0.5000 0.5000 0.2499
O ×2 at 0.0000 0.5000 0.0000
O ×2 at 0.0000 0.5000 0.5000
Volume 169.4 Å³ per formula unit, formation energy -4282 kJ/mol
Same arrangement of atoms: CaMg6BiO8, Mg6CrFeO8, Mg6CuNbO8, KMg6BiO8

Mg6ZnYO8
Space group P4mm (No. 99), 16 atoms in the conventional cell
Cell: a = 4.170 Å, c = 9.981 Å
Y ×1 at 0.0000 0.0000 0.9805
Mg ×1 at 0.0000 0.0000 0.4753
Mg ×1 at 0.5000 0.5000 0.4844
Mg ×2 at 0.0000 0.5000 0.2682
Mg ×2 at 0.0000 0.5000 0.6973
Zn ×1 at 0.5000 0.5000 0.0590
O ×1 at 0.0000 0.0000 0.2752
O ×1 at 0.0000 0.0000 0.7364
O ×1 at 0.5000 0.5000 0.2743
O ×1 at 0.5000 0.5000 0.6885
O ×2 at 0.0000 0.5000 0.0596
O ×2 at 0.0000 0.5000 0.4882
Volume 173.6 Å³ per formula unit, formation energy -4392 kJ/mol